Relaxed crystal structures (computed, ±5 kJ/mol per atom)

Mg2YbNd
Space group Fm-3m (No. 225), 16 atoms in the conventional cell
Cell: a = 7.751 Å
Yb ×4 at 0.5000 0.0000 0.5000
Nd ×4 at 0.5000 0.0000 0.0000
Mg ×8 at 0.7500 0.7500 0.2500
Volume 116.4 Å³ per formula unit, formation energy -35 kJ/mol

Mg2Ni
Space group Fm-3m (No. 225), 12 atoms in the conventional cell
Cell: a = 6.112 Å
Mg ×8 at 0.7500 0.7500 0.2500
Ni ×4 at 0.0000 0.0000 0.5000
Volume 57.1 Å³ per formula unit, formation energy 26 kJ/mol

* * *

Relaxed crystal structures (±0.05 eV/atom)

MgNi
Space group Pm-3m (No. 221), 2 atoms in the conventional cell
Cell: a = 3.029 Å
Mg ×1 at 0.0000 0.0000 0.0000
Ni ×1 at 0.5000 0.5000 0.5000
Volume 27.8 Å³ per formula unit, formation energy -0.132 eV/atom

---

MgNi
Space group R-3m (No. 166), 18 atoms in the conventional cell
Cell: a = 5.016 Å, c = 12.039 Å
Mg ×3 at 0.3333 0.6667 0.6667
Mg ×6 at 0.6667 0.3333 0.9530
Ni ×9 at 0.0000 0.5000 0.5000
Volume 29.1 Å³ per formula unit, formation energy -0.101 eV/atom

---

Mg149Ni
Space group P-6m2 (No. 187), 150 atoms in the conventional cell
Cell: a = 15.862 Å, c = 15.509 Å
Mg ×6 at 0.6017 0.0002 0.0000
Mg ×6 at 0.8094 0.0016 0.0000
Mg ×3 at 0.8009 0.1991 0.0000
Mg ×3 at 0.5999 0.1997 0.0000
Mg ×3 at 0.1984 0.3969 0.0000
Mg ×3 at 0.1994 0.5997 0.0000
Mg ×6 at 0.0637 0.1274 0.1588
Mg ×12 at 0.0659 0.3310 0.1655
Mg ×6 at 0.4667 0.5333 0.1660
Mg ×6 at 0.2663 0.5326 0.1661
Mg ×12 at 0.4669 0.1335 0.1667
Mg ×2 at 0.6667 0.3333 0.1667
Mg ×6 at 0.8660 0.1340 0.1670
Mg ×2 at 0.0000 0.0000 0.3312
Mg ×12 at 0.1988 0.1992 0.3317
Mg ×12 at 0.0001 0.3997 0.3328
Mg ×6 at 0.1999 0.3997 0.3328
Mg ×6 at 0.2000 0.6000 0.3330
Mg ×6 at 0.5999 0.1998 0.3335
Mg ×6 at 0.8001 0.1999 0.3335
Mg ×3 at 0.0665 0.1330 0.5000
Mg ×3 at 0.8669 0.1331 0.5000
Mg ×6 at 0.4664 0.1331 0.5000
Mg ×6 at 0.2663 0.3328 0.5000
Mg ×1 at 0.6667 0.3333 0.5000
Mg ×3 at 0.2665 0.5330 0.5000
Mg ×3 at 0.0666 0.5333 0.5000
Ni ×1 at 0.0000 0.0000 0.0000
Volume 3379.3 Å³ per formula unit, formation energy 0.002 eV/atom

---

Mg2Ni
Space group P6_222 (No. 180), 18 atoms in the conventional cell
Cell: a = 5.176 Å, c = 13.141 Å
Mg ×6 at 0.5000 0.0000 0.1160
Mg ×6 at 0.1644 0.3288 0.0000
Ni ×3 at 0.0000 0.0000 0.1667
Ni ×3 at 0.0000 0.5000 0.1667
Volume 50.8 Å³ per formula unit, formation energy -0.144 eV/atom

---

MgNi3
Space group I4/mmm (No. 139), 8 atoms in the conventional cell
Cell: a = 3.669 Å, c = 7.114 Å
Mg ×2 at 0.0000 0.0000 0.0000
Ni ×2 at 0.5000 0.5000 0.0000
Ni ×4 at 0.5000 0.0000 0.7500
Volume 47.9 Å³ per formula unit, formation energy -0.032 eV/atom

---

MgNiO2
Space group C2/m (No. 12), 32 atoms in the conventional cell
Cell: a = 15.779 Å, b = 2.897 Å, c = 11.008 Å, β = 134.16 °
Mg ×4 at 0.9216 0.5000 0.0889
Mg ×4 at 0.8093 0.0000 0.7262
Ni ×4 at 0.3218 0.5000 0.2288
Ni ×4 at 0.0887 0.5000 0.4086
O ×4 at 0.0822 0.5000 0.7324
O ×4 at 0.3093 0.5000 0.4062
O ×4 at 0.1792 0.0000 0.0866
O ×4 at 0.0557 0.0000 0.2401
Volume 45.1 Å³ per formula unit, formation energy -1.895 eV/atom